# Li2CrSi2O6 polymorphs (calculated, from a machine-learned potential, ±7 kJ/mol)

a) C2/c, 130.4 Å³ per formula unit, relative energy 52.2 kJ/mol; a = 5.921 Å, b = 9.877 Å, c = 8.921 Å, β = 90.6 °
   Li: 3 O at 1.91–2.03 Å
   Cr: 4 O at 2.03–2.06 Å
   Si: 4 O at 1.60–1.65 Å
   O: 1 to 2 Si at 1.60–1.65 Å, 0 to 2 Li at 1.91–2.03 Å, 0 to 1 Cr at 2.03–2.06 Å

b) P2_1, 115.1 Å³ per formula unit, relative energy 0.0 kJ/mol; a = 6.880 Å, b = 9.799 Å, c = 10.245 Å, β = 90.5 °
   Li: 4 to 5 O at 1.85–2.42 Å
   Cr: 4 to 6 O at 1.98–2.55 Å
   Si: 4 O at 1.58–1.66 Å
   O: 1 to 2 Si at 1.58–1.66 Å, 0 to 3 Cr at 1.98–2.55 Å, 0 to 3 Li at 1.85–2.42 Å

c) Fdd2, 122.6 Å³ per formula unit, relative energy 11.8 kJ/mol; a = 7.620 Å, b = 19.059 Å, c = 6.756 Å
   Li: 4 O at 1.90–2.19 Å
   Cr: 4 O at 1.98–2.11 Å
   Si: 4 O at 1.60–1.66 Å
   O: 1 to 2 Si at 1.60–1.66 Å, 1 to 2 Li at 1.90–2.19 Å, 0 to 1 Cr at 1.98–2.11 Å

# Li2CrSi4O10 polymorphs (±7 meV/atom)

A) P-1, 195.1 Å³ per formula unit, energy above the lowest 0 meV/atom
   Li: 4 to 5 O at 1.89–2.42 Å
   Cr: 4 O at 2.02–2.06 Å
   Si: 4 O at 1.57–1.65 Å
   O: 1 to 2 Si at 1.57–1.65 Å, 0 to 1 Li at 1.89–2.42 Å, 0 to 1 Cr at 2.02–2.06 Å

B) P2_1/m, 213.4 Å³ per formula unit, energy above the lowest 34 meV/atom
   Li: 4 to 5 O at 2.05–2.29 Å
   Cr: 4 O at 1.97 Å
   Si: 4 O at 1.58–1.66 Å
   O: 1 to 2 Si at 1.58–1.66 Å, 0 to 2 Li at 2.05–2.29 Å, 0 to 1 Cr at 1.97 Å

# Li2CrSi4O11 polymorphs (±3 kcal/mol)

1) C2/c, 194.6 Å³ per formula unit, relative energy 13.0 kcal/mol; a = 10.470 Å, b = 9.469 Å, c = 7.995 Å, β = 100.9 °
   Li: 3 to 4 O at 1.94–2.10 Å
   Cr: 6 O at 1.81–1.98 Å
   Si: 4 O at 1.60–1.64 Å
   O: 1 to 2 Si at 1.60–1.64 Å, 0 to 1 Cr at 1.81–1.98 Å, 0 to 2 Li at 1.94–2.10 Å

2) I4, 203.5 Å³ per formula unit, relative energy 0.0 kcal/mol; a = 10.321 Å, c = 7.643 Å
   Li: 5 O at 1.99–2.40 Å
   Cr: 6 O at 1.65–2.30 Å
   Si: 4 O at 1.59–1.63 Å
   O: 0 to 2 Cr at 1.65–2.30 Å, 0 to 4 Li at 1.99–2.40 Å, 0 to 2 Si at 1.59–1.63 Å